Crystal structure (computed, ±0.05 eV per atom)

### Tm2IrPd
Space group Fm-3m (No. 225), 16 atoms in the conventional cell
Cell: a = 6.763 Å
Tm ×8 at 0.2500 0.2500 0.7500; neighbours 4 Pd at 2.93 Å, 4 Ir at 2.93 Å, 6 Tm at 3.38 Å
Ir ×4 at 0.0000 0.0000 0.0000; neighbours 8 Tm at 2.93 Å, 6 Pd at 3.38 Å
Pd ×4 at 0.5000 0.5000 0.5000; neighbours 8 Tm at 2.93 Å, 6 Ir at 3.38 Å
Volume 77.3 Å³ per formula unit, formation energy -3.84 eV per formula unit
Same arrangement of atoms: Zr2RuCu, MnRu2Ge, V2ReFe, Rh2AuSn

* * *

Crystal structures (±5 kJ/mol per atom)

Y2IrPd
Space group Fm-3m (No. 225), 16 atoms in the conventional cell
Cell: a = 6.858 Å
Y ×8 at 0.2500 0.7500 0.7500; neighbours 4 Ir at 2.97 Å, 4 Pd at 2.97 Å, 6 Y at 3.43 Å
Ir ×4 at 0.0000 0.0000 0.0000; neighbours 8 Y at 2.97 Å, 6 Pd at 3.43 Å
Pd ×4 at 0.5000 0.5000 0.5000; neighbours 8 Y at 2.97 Å, 6 Ir at 3.43 Å
Volume 80.6 Å³ per formula unit, formation energy -340 kJ/mol
Same arrangement of atoms: Zr2CoRh, CaAg2In, Sc2CdIn, HfCo2Sn

Zr2IrPd
Space group Amm2 (No. 38), 8 atoms in the conventional cell
Cell: a = 4.408 Å, b = 3.221 Å, c = 10.247 Å
Zr ×2 at 0.5000 0.0000 0.4832; neighbours 3 Pd at 2.76–2.86 Å, 4 Ir at 2.78 Å, 8 Zr at 3.22–3.66 Å
Zr ×2 at 0.0000 0.5000 0.2681; neighbours 3 Ir at 2.73–2.88 Å, 4 Pd at 2.79 Å, 8 Zr at 3.22–3.66 Å
Ir ×2 at 0.0000 0.5000 0.5346; neighbours 7 Zr at 2.73–2.88 Å, 2 Pd at 2.87 Å, 2 Ir at 3.22 Å
Pd ×2 at 0.5000 0.0000 0.2140; neighbours 7 Zr at 2.76–2.86 Å, 2 Ir at 2.87 Å, 2 Pd at 3.22 Å
Volume 72.8 Å³ per formula unit, formation energy -306 kJ/mol

Pm2IrRh
Space group Fm-3m (No. 225), 16 atoms in the conventional cell
Cell: a = 6.924 Å
Pm ×8 at 0.7500 0.7500 0.7500; neighbours 4 Rh at 3.00 Å, 4 Ir at 3.00 Å, 18 Pm at 3.46–4.90 Å
Ir ×4 at 0.0000 0.5000 0.5000; neighbours 8 Pm at 3.00 Å, 6 Rh at 3.46 Å
Rh ×4 at 0.0000 0.0000 0.5000; neighbours 8 Pm at 3.00 Å, 6 Ir at 3.46 Å
Volume 83.0 Å³ per formula unit, formation energy -265 kJ/mol
Same arrangement of atoms: Pm2RuCo

TbPmIr2
Space group Fm-3m (No. 225), 16 atoms in the conventional cell
Cell: a = 6.877 Å
Tb ×4 at 0.0000 0.0000 0.0000; neighbours 8 Ir at 2.98 Å, 6 Pm at 3.44 Å
Pm ×4 at 0.5000 0.5000 0.5000; neighbours 8 Ir at 2.98 Å, 6 Tb at 3.44 Å, 12 Pm at 4.86 Å
Ir ×8 at 0.7500 0.7500 0.2500; neighbours 4 Tb at 2.98 Å, 4 Pm at 2.98 Å, 6 Ir at 3.44 Å
Volume 81.3 Å³ per formula unit, formation energy -258 kJ/mol
Same arrangement of atoms: LaAg2In, HoRh2Cd, GdRh2Sn, YbZrIr2

Pm2IrZn
Space group Fm-3m (No. 225), 16 atoms in the conventional cell
Cell: a = 7.052 Å
Pm ×8 at 0.7500 0.2500 0.2500; neighbours 4 Zn at 3.05 Å, 4 Ir at 3.05 Å, 6 Pm at 3.53 Å
Zn ×4 at 0.0000 0.0000 0.5000; neighbours 8 Pm at 3.05 Å
Ir ×4 at 0.5000 0.0000 0.5000; neighbours 8 Pm at 3.05 Å
Volume 87.7 Å³ per formula unit, formation energy -199 kJ/mol
Same arrangement of atoms: Pm2PtAu, Ho2AgHg, Eu2CdGa, Tm2AgAu

Pr5Ir2
Space group C2/c (No. 15), 28 atoms in the conventional cell
Cell: a = 16.393 Å, b = 6.580 Å, c = 7.316 Å, β = 96.49 °
Pr ×8 at 0.0920 0.8861 0.9189; neighbours 4 Ir at 2.81–4.08 Å, 12 Pr at 3.57–4.23 Å
Pr ×8 at 0.2185 0.4266 0.8148; neighbours 3 Ir at 2.89–3.16 Å, 11 Pr at 3.56–4.23 Å
Pr ×4 at 0.0000 0.4215 0.7500; neighbours 4 Ir at 2.97–2.99 Å, 10 Pr at 3.56–3.97 Å
Ir ×8 at 0.1110 0.7074 0.5778; neighbours 9 Pr at 2.81–4.08 Å
Volume 196.0 Å³ per formula unit, formation energy -343 kJ/mol